# Relaxed crystal structures (computed, ±0.7 kcal/mol per atom)

Ca
Space group P6_3/mmc (No. 194), 4 atoms in the conventional cell
Cell: a = 3.922 Å, c = 12.888 Å
Ca ×2 at 0.0000 0.0000 0.0000; neighbours 12 Ca at 3.92–3.94 Å
Ca ×2 at 0.3333 0.6667 0.2500; neighbours 12 Ca at 3.92–3.94 Å
Volume 42.9 Å³ per formula unit, formation energy 0 kcal/mol

---

ErSeF
Space group Pnma (No. 62), 36 atoms in the conventional cell
Cell: a = 9.887 Å, b = 4.051 Å, c = 18.644 Å
Er ×4 at 0.2491 0.2500 0.7389; neighbours 3 F at 2.25 Å, 4 Se at 2.81–2.90 Å
Er ×4 at 0.0802 0.2500 0.0808; neighbours 6 F at 2.27–2.41 Å, 2 Se at 2.81–2.82 Å
Er ×4 at 0.0951 0.2500 0.4166; neighbours 6 Se at 2.79–2.85 Å
Se ×4 at 0.1615 0.7500 0.8404; neighbours 4 Er at 2.79–2.90 Å
Se ×4 at 0.1628 0.7500 0.5150; neighbours 4 Er at 2.81–2.85 Å
Se ×4 at 0.5110 0.7500 0.1784; neighbours 4 Er at 2.81–2.83 Å
F ×4 at 0.2121 0.2500 0.1897; neighbours 3 Er at 2.26–2.41 Å
F ×4 at 0.8769 0.2500 0.8613; neighbours 3 Er at 2.25–2.33 Å
F ×4 at 0.9472 0.2500 0.9818; neighbours 3 Er at 2.27–2.35 Å
Volume 62.2 Å³ per formula unit, formation energy -218 kcal/mol